Lowest-energy products of mixtures of solids, 0 K (computed)

RbI + CsI: no products of lower energy found
BeCl2 + TcCl4: no products of lower energy found
Sb2O5 + 2 Ta ⟶ 2 Sb + Ta2O5   -1054 ± 17 kJ/mol
CrCl3 + FeCl2: no products of lower energy found

Reaction energies between solids at 0 K

2 RbI + CaTe → Rb2Te + CaI2   37 ± 4 kcal/mol
LiI + AgBr → LiBr + AgI   -10 ± 0.7 kcal/mol
Ca3N2 + 3 CdCl2 → 3 CaCl2 + Cd3N2   -140 ± 11 kcal/mol
4 GdBr3 + 3 HfO2 → 2 Gd2O3 + 3 HfBr4   192 ± 10 kcal/mol
2 K3N + 3 MgI2 → 6 KI + Mg3N2   -401 ± 13 kcal/mol
3 BeTe + Lu2O3 → 3 BeO + Lu2Te3   -84 ± 8 kcal/mol

2 RbI + MnI2 ⟶ Rb2MnI4   0.01 ± 0.05 eV
2 SnBr2 + KBr ⟶ KSn2Br5   -0.15 ± 0.06 eV
2 Pr2S3 + As2S3 ⟶ Pr4As2S9   -0.20 ± 0.3 eV

Lowest-energy products of mixtures of solids, 0 K

RbI + Nb: no products of lower energy found

BaBr2 + NiBr2: no products of lower energy found

CoBr2 + RhBr3: no products of lower energy found

PdF4 + TaF5: no products of lower energy found

Bi2S3 + 3 Fe = 2 Bi + 3 FeS
Formation energies (kJ/mol): Bi2S3 −143.8; Fe 0.0; Bi 0.0; FeS −89.7.
ΔE = 2×(0.0) + 3×(−89.7) − 1×(−143.8) − 3×(0.0) ≈ −125 ± 30 kJ/mol

GeCl4 + 2 Sr = Ge + 2 SrCl2
Formation energies (kJ/mol): GeCl4 −547; Sr 0; Ge 0; SrCl2 −837.
ΔE = 1×(0) + 2×(−837) − 1×(−547) − 2×(0) = −1127 ± 13 kJ/mol

GdBr3 + Pd: no products of lower energy found

PCl5 + AgCl: no products of lower energy found

Polymorphs of Rb3Bi2I9 (±7 meV/atom)

1) P2_1/c, 607.3 Å³ per formula unit, relative energy 0 meV/atom; a = 14.515 Å, b = 8.010 Å, c = 25.019 Å, β = 123.4 °
   Rb: 9 I at 3.60–4.65 Å
   Bi: 6 I at 2.94–3.26 Å
   I: 1 to 2 Bi at 2.94–3.26 Å, 3 Rb at 3.60–4.65 Å

2) C2/c, 606.4 Å³ per formula unit, relative energy 9 meV/atom; a = 8.022 Å, b = 14.441 Å, c = 21.046 Å, β = 95.8 °
   Rb: 10 I at 3.66–4.59 Å
   Bi: 6 I at 2.92–3.26 Å
   I: 1 to 2 Bi at 2.92–3.26 Å, 3 to 4 Rb at 3.66–4.59 Å

3) P2_1/c, 608.6 Å³ per formula unit, relative energy 0 meV/atom; a = 19.961 Å, b = 8.652 Å, c = 14.103 Å, β = 91.8 °
   Rb: 8 to 9 I at 3.60–4.52 Å
   Bi: 6 I at 2.94–3.25 Å
   I: 1 to 2 Bi at 2.94–3.25 Å, 2 to 3 Rb at 3.60–4.52 Å

Polymorphs of RbIO3 (±0.8 kcal/mol)

1) R3m, 90.9 Å³ per formula unit, relative energy 0.0 kcal/mol; a = 6.346 Å, c = 7.817 Å
   Rb (0.333, 0.667, 0.153): 12 O at 3.06–3.36 Å
   I (0.333, 0.667, 0.665): 3 O at 1.81 Å
   O (0.957, 0.478, 0.441): 1 I at 1.81 Å, 4 Rb at 3.06–3.36 Å
2) P1, 124.1 Å³ per formula unit, relative energy 73.7 kcal/mol; a = 4.682 Å, b = 5.262 Å, c = 5.644 Å, α = 104.3 °, β = 112.2 °, γ = 90.2 °
   Rb (0.519, 0.529, 0.244): 7 O at 2.95–3.46 Å, 5 I at 3.67–3.88 Å
   I (0.880, 0.947, 0.979): 5 Rb at 3.67–3.88 Å
   O (0.258, 0.199, 0.596): 2 O at 1.32 Å, 2 Rb at 3.37–3.46 Å
   O (0.348, 0.077, 0.405): 1 O at 1.32 Å, 2 Rb at 2.95–3.01 Å
   O (0.187, 0.440, 0.585): 1 O at 1.32 Å, 3 Rb at 3.00–3.35 Å

Polymorphs of S2I2O11 (±10 kJ/mol)

a) Pna2_1, 214.0 Å³ per formula unit, relative energy 8.9 kJ/mol
   S: 4 O at 1.42–1.63 Å
   I: 4 O at 1.75–2.22 Å, 1 I at 3.05 Å
   O: 0 to 2 I at 1.75–2.22 Å, 0 to 2 S at 1.42–1.63 Å

b) P2_1/c, 204.1 Å³ per formula unit, relative energy 0.0 kJ/mol
   S: 4 O at 1.42–1.63 Å
   I: 4 O at 1.74–2.22 Å, 1 I at 3.03 Å
   O: 0 to 2 I at 1.74–2.22 Å, 0 to 2 S at 1.42–1.63 Å

Polymorphs of Li6PS5I (±2 kcal/mol)

a) Cc, 254.2 Å³ per formula unit, energy above the lowest 0.0 kcal/mol; a = 12.376 Å, b = 7.161 Å, c = 12.164 Å, β = 109.4 °
   Li: 3 S at 2.32–2.49 Å, 1 I at 2.90–3.03 Å
   P: 4 S at 2.04 Å
   S: 0 to 1 P at 2.04 Å, 3 to 6 Li at 2.32–2.49 Å
   I: 6 Li at 2.90–3.03 Å
b) F-43m, 264.6 Å³ per formula unit, energy above the lowest 7.7 kcal/mol; a = 10.191 Å
   Li: 3 S at 2.31–2.40 Å
   P: 4 S at 2.04 Å
   S: 0 to 1 P at 2.04 Å, 3 to 6 Li at 2.31–2.40 Å

Polymorphs of P4S3I2 (±6 kJ/mol)

A) P-1, 253.1 Å³ per formula unit, relative energy 0.0 kJ/mol; a = 7.220 Å, b = 7.256 Å, c = 19.392 Å, α = 94.6 °, β = 90.5 °, γ = 90.7 °
   P: 1 to 2 S at 2.09–2.14 Å, 1 P at 2.21 Å, 0 to 1 I at 2.48 Å
   S: 2 P at 2.09–2.14 Å
   I: 1 P at 2.48 Å

B) Pnma, 245.9 Å³ per formula unit, relative energy 2.0 kJ/mol; a = 9.287 Å, b = 16.168 Å, c = 6.551 Å
   P: 1 to 3 S at 2.10–2.13 Å, 0 to 2 P at 2.23 Å, 0 to 1 I at 2.47 Å
   S: 2 P at 2.10–2.13 Å
   I: 1 P at 2.47 Å

Crystal structure (±0.03 eV per atom)

### SbICl8
Space group P4_1 (No. 76), 40 atoms in the conventional cell
Cell: a = 6.870 Å, c = 23.818 Å
Sb ×4 at 0.2458 0.4981 0.5004; neighbours 6 Cl at 2.34–2.46 Å
I ×4 at 0.6400 0.2649 0.3720; neighbours 4 Cl at 2.31–2.89 Å
Cl ×4 at 0.7415 0.7779 0.3186; neighbours 1 Sb at 2.34 Å
Cl ×4 at 0.3847 0.4498 0.2917; neighbours 1 Sb at 2.44 Å, 1 I at 2.89 Å
Cl ×4 at 0.0862 0.7055 0.8160; neighbours 1 I at 2.31 Å
Cl ×4 at 0.5906 0.0423 0.2056; neighbours 1 Sb at 2.34 Å
Cl ×4 at 0.2903 0.2284 0.4334; neighbours 1 Sb at 2.46 Å, 1 I at 2.82 Å
Cl ×4 at 0.3034 0.4300 0.6910; neighbours 1 Sb at 2.34 Å
Cl ×4 at 0.9212 0.7949 0.6891; neighbours 1 I at 2.31 Å
Cl ×4 at 0.7289 0.0822 0.8067; neighbours 1 Sb at 2.34 Å
Volume 281.0 Å³ per formula unit, formation energy −5.97 eV per formula unit